## Isostructural Lu2EZn, E = Cu, Ag and Au, Fm-3m (No. 225) (calculated, machine-learned potential, ±0.05 eV/atom)

compound  a (Å)  E–Lu distance (Å)  formation energy (eV/atom)
Lu2CuZn   6.858  2.97               -0.288
Lu2AgZn   7.012  3.04               -0.313
Lu2AuZn   6.954  3.01               -0.609

---

## Isostructural Lu5T3, T = Ga, In and Tl, P6_3/mcm (No. 193) (±1.2 kcal/mol per atom)

| compound | a (Å) | c (Å) | T–Lu distance (Å) | energy of formation (kcal/mol) |
| --- | --- | --- | --- | --- |
| Lu5Ga3 | 8.390 | 6.265 | 2.93 | -102 |
| Lu5In3 | 8.792 | 6.350 | 3.07 | -85 |
| Lu5Tl3 | 8.760 | 6.396 | 3.05 | -87 |

---

## Isostructural Lu6GTe2, G = Cu, Ag and Au, Pnma (No. 62) (±0.7 kcal/mol per atom)

compound: Lu6CuTe2, Lu6AgTe2, Lu6AuTe2
a (Å): 20.967, 21.136, 20.997
b (Å): 3.915, 3.969, 3.970
c (Å): 11.203, 11.231, 11.194
volume per formula unit (Å³): 229.9, 235.5, 233.3
G–Lu distance (Å): 2.83, 2.92, 2.88
formation energy from the elements (kcal/mol): -145, -146, -180

---

## Isostructural LuAgJ, J = Si, Sn and Pb, P-62m (No. 189) (±0.05 eV per atom)

| compound | a (Å) | c (Å) | volume per formula unit (Å³) | J–Ag distance (Å) | formation energy (eV per formula unit) |
| --- | --- | --- | --- | --- | --- |
| LuAgSi | 6.887 | 4.093 | 56.0 | 2.63 | -1.76 |
| LuAgSn | 7.208 | 4.390 | 65.8 | 2.77 | -1.80 |
| LuAgPb | 7.321 | 4.410 | 68.2 | 2.81 | -1.34 |

---

## Isostructural LuJGe, J = Co, Rh and Ir, Pnma (No. 62) (±0.05 eV/atom)

| compound | a (Å) | b (Å) | c (Å) | volume per formula unit (Å³) | J–Ge distance (Å) | formation energy (eV/atom) |
| --- | --- | --- | --- | --- | --- | --- |
| LuCoGe | 6.692 | 4.133 | 7.180 | 49.6 | 2.42 | -0.771 |
| LuRhGe | 6.711 | 4.203 | 7.467 | 52.6 | 2.50 | -1.054 |
| LuIrGe | 6.658 | 4.186 | 7.545 | 52.6 | 2.51 | -1.012 |

---

## Isostructural LuCoX, X = Si, Ge and Sn, Pnma (No. 62)

LuCoSi: a 6.623 Å; b 4.060 Å; c 7.083 Å; X–Co distance 2.37 Å; formation energy from the elements −0.793 eV/atom. LuCoGe: a 6.692 Å; b 4.133 Å; c 7.180 Å; X–Co distance 2.42 Å; formation energy from the elements −0.771 eV/atom. LuCoSn: a 7.004 Å; b 4.448 Å; c 7.380 Å; X–Co distance 2.56 Å; formation energy from the elements −0.605 eV/atom.